# Crystal structures of MgYTh9O20 (computed, ±20 kJ/mol)

a) P1, 438.6 Å³ per formula unit, relative energy 80.1 kJ/mol; a = 6.829 Å, b = 7.960 Å, c = 8.855 Å, α = 103.1 °, β = 97.4 °, γ = 106.9 °
   Y: 8 O at 2.28–2.54 Å
   Th: 8 O at 2.26–2.64 Å
   Mg: 4 O at 2.03–2.19 Å
   O: 0 to 1 Mg at 2.03–2.19 Å, 3 to 4 Th at 2.26–2.64 Å, 0 to 1 Y at 2.28–2.54 Å

b) P1, 438.6 Å³ per formula unit, relative energy 78.5 kJ/mol; a = 6.830 Å, b = 7.942 Å, c = 8.865 Å, α = 103.3 °, β = 97.2 °, γ = 106.7 °
   Y: 8 O at 2.37–2.55 Å
   Th: 8 O at 2.27–2.63 Å
   Mg: 5 O at 2.04–2.54 Å
   O: 3 to 4 Th at 2.27–2.63 Å, 0 to 1 Y at 2.37–2.55 Å, 0 to 1 Mg at 2.04–2.54 Å

c) P1, 438.9 Å³ per formula unit, relative energy 0.0 kJ/mol; a = 6.860 Å, b = 7.907 Å, c = 8.834 Å, α = 102.8 °, β = 97.3 °, γ = 106.4 °
   Y: 8 O at 2.20–2.80 Å
   Th: 8 O at 2.33–2.52 Å
   Mg: 4 O at 2.01–2.08 Å
   O: 3 to 4 Th at 2.33–2.52 Å, 0 to 1 Y at 2.20–2.80 Å, 0 to 1 Mg at 2.01–2.08 Å

* * *

# Relaxed crystal structures (±6 kJ/mol per atom)

### YThC3
Space group I2_13 (No. 199), 40 atoms in the conventional cell
Cell: a = 8.367 Å
Y ×8 at 0.9507 0.5493 0.4507
Th ×8 at 0.7986 0.2014 0.7014
C ×12 at 0.5000 0.7500 0.9486
C ×12 at 0.5000 0.2500 0.7154
Volume 73.2 Å³ per formula unit, formation energy -175 kJ/mol
Same arrangement of atoms: PuUC3

---

### Li3Bi2P3O12
Space group C2/c (No. 15), 80 atoms in the conventional cell
Cell: a = 14.717 Å, b = 8.696 Å, c = 8.926 Å, β = 117.91 °
Li ×4 at 0.0000 0.1468 0.2500
Li ×8 at 0.8145 0.3751 0.1757
Bi ×8 at 0.9067 0.7787 0.3469
P ×8 at 0.6497 0.3800 0.5798
P ×4 at 0.0000 0.5605 0.7500
O ×8 at 0.9276 0.9174 0.8558
O ×8 at 0.0758 0.3331 0.3913
O ×8 at 0.0869 0.2065 0.9074
O ×8 at 0.3074 0.5288 0.9484
O ×8 at 0.0672 0.5320 0.1937
O ×8 at 0.7325 0.2694 0.7047
Volume 252.4 Å³ per formula unit, formation energy -4399 kJ/mol

---

### Cu2EuSnS4
Space group Ama2 (No. 40), 32 atoms in the conventional cell
Cell: a = 10.426 Å, b = 10.265 Å, c = 6.377 Å
Eu ×4 at 0.5000 0.5000 0.9758
Cu ×8 at 0.8739 0.7882 0.0665
Sn ×4 at 0.2500 0.8494 0.0596
S ×8 at 0.9288 0.2581 0.2200
S ×4 at 0.7500 0.6007 0.1957
S ×4 at 0.7500 0.4436 0.7373
Volume 170.6 Å³ per formula unit, formation energy -752 kJ/mol

---

### TmPt2Sn
Space group P-1 (No. 2), 8 atoms in the conventional cell
Cell: a = 4.711 Å, b = 4.738 Å, c = 8.018 Å, α = 96.79 °, β = 95.89 °, γ = 116.13 °
Tm ×1 at 0.0000 0.0000 0.0000
Tm ×1 at 0.0000 0.0000 0.5000
Sn ×2 at 0.6622 0.3351 0.2501
Pt ×2 at 0.7142 0.4026 0.5959
Pt ×2 at 0.3958 0.7124 0.0943
Volume 78.6 Å³ per formula unit, formation energy -348 kJ/mol

* * *

# Crystal structures of Th2Zn17 (±7 meV/atom)

1) P6_3/mmc, 308.8 Å³ per formula unit, energy above the lowest 1 meV/atom; a = 9.002 Å, c = 8.800 Å
   Th (0.000, 0.000, 0.750): 18 Zn at 3.17–3.47 Å, 2 Th at 4.40 Å
   Th (0.333, 0.667, 0.250): 20 Zn at 3.11–3.40 Å
   Zn (0.333, 0.667, 0.897): 13 Zn at 2.58–2.94 Å, 1 Th at 3.11 Å
   Zn (0.500, 0.500, 0.000): 10 Zn at 2.60–2.75 Å, 2 Th at 3.40 Å
   Zn (0.330, 0.372, 0.750): 10 Zn at 2.59–2.94 Å, 2 Th at 3.17–3.22 Å
   Zn (0.162, 0.838, 0.020): 9 Zn at 2.55–2.88 Å, 3 Th at 3.24–3.47 Å

2) R-3m, 308.5 Å³ per formula unit, energy above the lowest 0 meV/atom; a = 9.005 Å, c = 13.177 Å
   Th (0.667, 0.333, 0.670): 19 Zn at 3.14–3.44 Å, 1 Th at 4.29 Å
   Zn (0.167, 0.333, 0.833): 10 Zn at 2.58–2.75 Å, 2 Th at 3.44 Å
   Zn (0.293, 0.000, 0.000): 10 Zn at 2.58–2.94 Å, 2 Th at 3.20 Å
   Zn (0.830, 0.170, 0.820): 9 Zn at 2.57–2.87 Å, 3 Th at 3.21–3.44 Å
   Zn (0.667, 0.333, 0.432): 13 Zn at 2.61–2.94 Å, 1 Th at 3.14 Å